Relaxed crystal structure (calculated, machine-learned potential, ±1.2 kcal/mol per atom)

YPd3B
Space group Pm-3m (No. 221), 5 atoms in the conventional cell
Cell: a = 4.263 Å
Y ×1 at 0.0000 0.0000 0.0000; neighbours 12 Pd at 3.01 Å, 6 Y at 4.26 Å
B ×1 at 0.5000 0.5000 0.5000; neighbours 6 Pd at 2.13 Å
Pd ×3 at 0.0000 0.5000 0.5000; neighbours 2 B at 2.13 Å, 8 Pd at 3.01 Å, 4 Y at 3.01 Å
Volume 77.5 Å³ per formula unit, formation energy −73 kcal/mol
Same arrangement of atoms: LuRh3B